## Relaxed crystal structures (computed, ±0.03 eV per atom)

Fe4OF7
Space group P2_1 (No. 4), 24 atoms in the conventional cell
Cell: a = 7.930 Å, b = 4.665 Å, c = 7.967 Å, β = 108.19 °
Fe ×2 at 0.0801 0.4914 0.1934; neighbours 5 F at 1.99–2.18 Å, 1 O at 2.02 Å
Fe ×2 at 0.8104 0.4987 0.4312; neighbours 6 F at 2.00–2.09 Å
Fe ×2 at 0.3099 0.4749 0.9553; neighbours 1 O at 1.80 Å, 5 F at 1.97–2.08 Å
Fe ×2 at 0.5635 0.5213 0.6920; neighbours 1 O at 1.92 Å, 5 F at 2.01–2.21 Å
O ×2 at 0.7057 0.8054 0.8465; neighbours 3 Fe at 1.80–2.02 Å
F ×2 at 0.2184 0.8040 0.3462; neighbours 3 Fe at 1.99–2.11 Å
F ×2 at 0.4765 0.7896 0.0808; neighbours 3 Fe at 2.00–2.21 Å
F ×2 at 0.9576 0.8035 0.5843; neighbours 3 Fe at 2.00–2.09 Å
F ×2 at 0.8476 0.7077 0.2135; neighbours 3 Fe at 1.97–2.15 Å
F ×2 at 0.0991 0.7111 0.9579; neighbours 3 Fe at 2.01–2.18 Å
F ×2 at 0.5844 0.7057 0.4534; neighbours 3 Fe at 2.01–2.14 Å
F ×2 at 0.3243 0.6867 0.7310; neighbours 3 Fe at 2.02–2.16 Å
Volume 140.0 Å³ per formula unit, formation energy -28.12 eV per formula unit

FeOF
Space group Pm (No. 6), 36 atoms in the conventional cell
Cell: a = 9.222 Å, b = 3.024 Å, c = 13.833 Å, β = 90.17 °
Fe ×1 at 0.0025 0.0000 0.0013; neighbours 4 O at 1.96 Å, 2 F at 2.05 Å
Fe ×1 at 0.4964 0.0000 0.0083; neighbours 3 O at 1.90 Å, 3 F at 2.05–2.07 Å
Fe ×1 at 0.2812 0.5000 0.1683; neighbours 3 O at 1.86–1.90 Å, 3 F at 2.07–2.18 Å
Fe ×1 at 0.7496 0.5000 0.1486; neighbours 3 O at 1.84–1.89 Å, 3 F at 2.15 Å
Fe ×1 at 0.0058 0.0000 0.3374; neighbours 1 O at 1.83 Å, 5 F at 1.98 Å
Fe ×1 at 0.4894 0.0000 0.3397; neighbours 3 O at 1.90 Å, 3 F at 2.04–2.09 Å
Fe ×1 at 0.7538 0.5000 0.5204; neighbours 3 O at 1.87 Å, 3 F at 2.12–2.19 Å
Fe ×1 at 0.2470 0.5000 0.4878; neighbours 3 O at 1.88–1.94 Å, 3 F at 2.02–2.06 Å
Fe ×1 at 0.9908 0.0000 0.6752; neighbours 4 O at 1.91–1.98 Å, 2 F at 2.13 Å
Fe ×1 at 0.5115 0.0000 0.6656; neighbours 3 O at 1.87–1.91 Å, 3 F at 2.06–2.08 Å
Fe ×1 at 0.2221 0.5000 0.8313; neighbours 3 O at 1.87–1.89 Å, 3 F at 2.12 Å
Fe ×1 at 0.7432 0.5000 0.8184; neighbours 3 O at 1.87–1.90 Å, 3 F at 2.07–2.09 Å
O ×1 at 0.3985 0.5000 0.0596; neighbours 3 Fe at 1.86–1.90 Å
O ×1 at 0.9081 0.5000 0.0678; neighbours 3 Fe at 1.84–1.97 Å
O ×1 at 0.6493 0.0000 0.1009; neighbours 3 Fe at 1.89 Å
O ×1 at 0.3543 0.0000 0.2358; neighbours 3 Fe at 1.90 Å
O ×1 at 0.4088 0.5000 0.4051; neighbours 3 Fe at 1.88–1.91 Å
O ×1 at 0.1479 0.0000 0.4296; neighbours 3 Fe at 1.83–1.94 Å
O ×1 at 0.8561 0.0000 0.5638; neighbours 3 Fe at 1.88–1.98 Å
O ×1 at 0.5886 0.5000 0.5986; neighbours 3 Fe at 1.87–1.91 Å
O ×1 at 0.8992 0.5000 0.7326; neighbours 3 Fe at 1.87–1.91 Å
O ×1 at 0.1507 0.0000 0.7642; neighbours 3 Fe at 1.89–1.92 Å
O ×1 at 0.6432 0.0000 0.7690; neighbours 3 Fe at 1.87–1.90 Å
O ×1 at 0.0999 0.5000 0.9388; neighbours 3 Fe at 1.87–1.96 Å
F ×1 at 0.1552 0.0000 0.1105; neighbours 3 Fe at 2.06 Å
F ×1 at 0.8518 0.0000 0.2370; neighbours 3 Fe at 1.98–2.16 Å
F ×1 at 0.0937 0.5000 0.2645; neighbours 3 Fe at 1.99–2.18 Å
F ×1 at 0.6088 0.5000 0.2717; neighbours 3 Fe at 2.09–2.15 Å
F ×1 at 0.8973 0.5000 0.3942; neighbours 3 Fe at 1.98–2.19 Å
F ×1 at 0.6624 0.0000 0.4317; neighbours 3 Fe at 2.04–2.12 Å
F ×1 at 0.3380 0.0000 0.5686; neighbours 3 Fe at 2.06–2.08 Å
F ×1 at 0.1025 0.5000 0.5971; neighbours 3 Fe at 2.02–2.13 Å
F ×1 at 0.3950 0.5000 0.7304; neighbours 3 Fe at 2.06–2.12 Å
F ×1 at 0.3564 0.0000 0.8931; neighbours 3 Fe at 2.05–2.13 Å
F ×1 at 0.8403 0.0000 0.8998; neighbours 3 Fe at 2.05–2.09 Å
F ×1 at 0.6006 0.5000 0.9333; neighbours 3 Fe at 2.07 Å
Volume 32.1 Å³ per formula unit, formation energy -6.26 eV per formula unit

---

## Relaxed crystal structure (±3 kJ/mol per atom)

Fe6O5F7
Space group P1 (No. 1), 18 atoms in the conventional cell
Cell: a = 4.583 Å, b = 5.516 Å, c = 7.775 Å, α = 86.12 °, β = 89.71 °, γ = 89.31 °
Fe ×1 at 0.5496 0.1615 0.3535; neighbours 2 O at 1.84–1.87 Å, 4 F at 1.97–2.20 Å
Fe ×1 at 0.4633 0.4941 0.9740; neighbours 3 O at 1.87–1.95 Å, 3 F at 2.01–2.29 Å
Fe ×1 at 0.4998 0.8335 0.6655; neighbours 2 O at 2.01 Å, 4 F at 2.03–2.07 Å
Fe ×1 at 0.0179 0.6734 0.3064; neighbours 2 O at 1.86–1.91 Å, 4 F at 1.98–2.09 Å
Fe ×1 at 0.9724 0.3378 0.6890; neighbours 3 O at 1.91–1.93 Å, 3 F at 2.02–2.33 Å
Fe ×1 at 0.9788 0.0056 0.0168; neighbours 3 O at 1.89–2.01 Å, 3 F at 1.99–2.06 Å
O ×1 at 0.7979 0.9589 0.2352; neighbours 3 Fe at 1.87–1.91 Å
O ×1 at 0.7936 0.2931 0.9109; neighbours 3 Fe at 1.91–1.95 Å
O ×1 at 0.7093 0.1353 0.5708; neighbours 3 Fe at 1.84–2.03 Å
O ×1 at 0.2930 0.5314 0.7561; neighbours 3 Fe at 1.87–2.01 Å
O ×1 at 0.2058 0.7051 0.0943; neighbours 3 Fe at 1.86–2.01 Å
F ×1 at 0.8123 0.6294 0.5470; neighbours 3 Fe at 2.02–2.09 Å
F ×1 at 0.7092 0.7891 0.9004; neighbours 3 Fe at 1.99–2.07 Å
F ×1 at 0.6996 0.4619 0.2340; neighbours 3 Fe at 1.97–2.29 Å
F ×1 at 0.2928 0.8764 0.4286; neighbours 3 Fe at 1.98–2.07 Å
F ×1 at 0.3020 0.2036 0.1122; neighbours 3 Fe at 2.01–2.20 Å
F ×1 at 0.1961 0.0367 0.7832; neighbours 3 Fe at 2.03–2.06 Å
F ×1 at 0.2067 0.3731 0.4219; neighbours 3 Fe at 2.02–2.33 Å
Volume 196.1 Å³ per formula unit, formation energy -3670 kJ/mol